Crystal structures (calculated, from a machine-learned potential, ±5 kJ/mol per atom)

### TlPb8Br9O4
Space group P4/n (No. 85), 44 atoms in the conventional cell, origin choice 2
Cell: a = 12.195 Å, c = 8.148 Å
Tl ×2 at 0.7500 0.7500 0.6640; neighbours 8 Br at 3.38–3.44 Å
Pb ×8 at 0.9824 0.3322 0.8264; neighbours 1 O at 2.26 Å, 6 Br at 2.88–3.51 Å
Pb ×8 at 0.6093 0.1939 0.3538; neighbours 3 O at 2.28–2.37 Å, 4 Br at 3.25–3.63 Å
Br ×8 at 0.9594 0.8705 0.8809; neighbours 4 Pb at 2.92–3.51 Å, 1 Tl at 3.44 Å
Br ×8 at 0.1288 0.4310 0.5923; neighbours 4 Pb at 2.88–3.63 Å, 1 Tl at 3.38 Å
Br ×2 at 0.2500 0.7500 0.0000; neighbours 8 Pb at 3.32–3.42 Å
O ×8 at 0.6417 0.2040 0.6286; neighbours 4 Pb at 2.26–2.37 Å
Volume 605.9 Å³ per formula unit, formation energy -2243 kJ/mol

### TlV2SbO8
Space group Pnma (No. 62), 48 atoms in the conventional cell
Cell: a = 14.557 Å, b = 5.566 Å, c = 8.639 Å
Tl ×4 at 0.8849 0.7500 0.0592; neighbours 9 O at 2.73–3.12 Å
V ×4 at 0.2826 0.7500 0.0064; neighbours 4 O at 1.60–1.76 Å
V ×4 at 0.5269 0.7500 0.7967; neighbours 4 O at 1.61–1.77 Å
Sb ×4 at 0.6201 0.7500 0.1849; neighbours 6 O at 1.96 Å
O ×8 at 0.5364 0.9958 0.2662; neighbours 1 V at 1.77 Å, 1 Sb at 1.96 Å, 2 Tl at 3.00–3.12 Å
O ×4 at 0.1208 0.7500 0.8017; neighbours 1 V at 1.61 Å, 2 Tl at 3.03 Å
O ×8 at 0.7922 0.0096 0.6093; neighbours 1 V at 1.76 Å, 1 Sb at 1.96 Å, 1 Tl at 2.94 Å
O ×4 at 0.4506 0.2500 0.0084; neighbours 1 V at 1.72 Å, 1 Sb at 1.96 Å
O ×4 at 0.1794 0.7500 0.1112; neighbours 1 V at 1.75 Å, 1 Sb at 1.96 Å
O ×4 at 0.3663 0.7500 0.1264; neighbours 1 V at 1.60 Å, 1 Tl at 2.73 Å
Volume 175.0 Å³ per formula unit, formation energy -2286 kJ/mol

### YFe2O4
Space group P2_1/m (No. 11), 14 atoms in the conventional cell
Cell: a = 6.068 Å, b = 3.478 Å, c = 8.494 Å, β = 103.82 °
Y ×2 at 0.2450 0.2500 0.9915; neighbours 7 O at 2.25–3.11 Å
Fe ×2 at 0.4631 0.2500 0.6417; neighbours 5 O at 1.91–2.12 Å
Fe ×2 at 0.9555 0.7500 0.6370; neighbours 5 O at 1.95–2.11 Å
O ×2 at 0.3978 0.2500 0.3849; neighbours 4 Fe at 1.97–2.12 Å
O ×2 at 0.8587 0.7500 0.3856; neighbours 4 Fe at 1.91–2.11 Å, 1 Y at 3.11 Å
O ×2 at 0.5468 0.2500 0.8758; neighbours 1 Fe at 1.93 Å, 3 Y at 2.28 Å
O ×2 at 0.0347 0.7500 0.8734; neighbours 1 Fe at 1.95 Å, 3 Y at 2.25–2.26 Å
Volume 87.0 Å³ per formula unit, formation energy -1647 kJ/mol

### CsCuRhF6
Space group C2/m (No. 12), 36 atoms in the conventional cell
Cell: a = 12.592 Å, b = 7.130 Å, c = 7.338 Å, β = 122.41 °
Cs ×4 at 0.8885 0.5000 0.1413; neighbours 16 F at 3.03–3.83 Å
Cu ×4 at 0.7500 0.7500 0.5000; neighbours 6 F at 1.88–2.15 Å
Rh ×2 at 0.0000 0.0000 0.5000; neighbours 6 F at 1.95–1.98 Å
Rh ×2 at 0.5000 0.5000 0.0000; neighbours 6 F at 1.96–1.98 Å
F ×4 at 0.9301 0.0000 0.1864; neighbours 2 Rh at 1.98 Å, 3 Cs at 3.40–3.59 Å
F ×4 at 0.8075 0.5000 0.5582; neighbours 2 Cu at 1.88 Å, 3 Cs at 3.23–3.83 Å
F ×8 at 0.6222 0.3007 0.1603; neighbours 1 Rh at 1.96 Å, 1 Cu at 2.15 Å, 3 Cs at 3.03–3.71 Å
F ×8 at 0.6191 0.7034 0.5641; neighbours 1 Rh at 1.95 Å, 1 Cu at 1.97 Å, 2 Cs at 3.06–3.59 Å
Volume 139.1 Å³ per formula unit, formation energy -1825 kJ/mol

### BaSm2Mo4O16
Space group C2/c (No. 15), 92 atoms in the conventional cell
Cell: a = 5.265 Å, b = 12.655 Å, c = 19.278 Å, β = 91.44 °
Ba ×4 at 0.5000 0.0342 0.2500; neighbours 10 O at 2.67–3.10 Å
Sm ×8 at 0.5021 0.1478 0.4670; neighbours 8 O at 2.34–2.47 Å
Mo ×8 at 0.5109 0.4409 0.0924; neighbours 5 O at 1.71–2.63 Å
Mo ×8 at 0.9937 0.2426 0.1501; neighbours 4 O at 1.72–1.84 Å
O ×8 at 0.6549 0.3295 0.0465; neighbours 1 Mo at 1.84 Å, 2 Sm at 2.43–2.46 Å
O ×8 at 0.8380 0.2602 0.4318; neighbours 1 Mo at 1.84 Å, 2 Sm at 2.38–2.41 Å
O ×8 at 0.6253 0.4163 0.3298; neighbours 1 Mo at 1.71 Å, 1 Ba at 2.94 Å
O ×8 at 0.7293 0.4546 0.6055; neighbours 1 Mo at 1.77 Å, 1 Sm at 2.39 Å, 1 Ba at 3.10 Å
O ×8 at 0.7396 0.1491 0.1367; neighbours 1 Mo at 1.80 Å, 1 Sm at 2.34 Å, 1 Ba at 2.94 Å
O ×8 at 0.7513 0.4832 0.4643; neighbours 1 Mo at 1.82 Å, 2 Sm at 2.47 Å
O ×8 at 0.8677 0.3629 0.1753; neighbours 2 Mo at 1.73–2.63 Å, 1 Ba at 2.68 Å
O ×8 at 0.7898 0.1987 0.2880; neighbours 1 Mo at 1.72 Å, 1 Ba at 2.67 Å
Volume 321.0 Å³ per formula unit, formation energy -5895 kJ/mol

### FeH5CPO8
Space group P2_1/c (No. 14), 64 atoms in the conventional cell
Cell: a = 9.183 Å, b = 9.432 Å, c = 9.497 Å, β = 119.88 °
Fe ×4 at 0.3818 0.8337 0.2740; neighbours 4 O at 1.94–2.05 Å
P ×4 at 0.3382 0.9176 0.5640; neighbours 4 O at 1.50–1.60 Å
H ×4 at 0.0124 0.1812 0.4923; neighbours 1 O at 0.98 Å
H ×4 at 0.8072 0.9895 0.3375; neighbours 1 O at 0.99 Å
H ×4 at 0.3050 0.2360 0.7457; neighbours 1 O at 0.98 Å
H ×4 at 0.9059 0.0429 0.7517; neighbours 1 O at 1.00 Å
H ×4 at 0.4612 0.5054 0.5026
C ×4 at 0.9388 0.0232 0.0288; neighbours 2 O at 1.22–1.29 Å, 1 C at 1.54 Å
O ×4 at 0.8895 0.7432 0.9609; neighbours 1 H at 0.98 Å, 1 O at 1.46 Å
O ×4 at 0.8022 0.0734 0.9335; neighbours 1 C at 1.22 Å, 1 Fe at 2.05 Å
O ×4 at 0.7461 0.3713 0.1138; neighbours 1 P at 1.53 Å, 1 Fe at 1.97 Å
O ×4 at 0.1937 0.3046 0.2075; neighbours 1 H at 0.98 Å, 1 O at 1.46 Å
O ×4 at 0.5883 0.9365 0.4100; neighbours 1 P at 1.50 Å, 1 Fe at 1.94 Å
O ×4 at 0.4612 0.6956 0.1739; neighbours 1 P at 1.53 Å, 1 Fe at 1.95 Å
O ×4 at 0.9845 0.0067 0.1798; neighbours 1 H at 1.00 Å, 1 C at 1.29 Å
O ×4 at 0.8101 0.0783 0.3937; neighbours 1 H at 0.99 Å, 1 P at 1.60 Å
Volume 178.3 Å³ per formula unit, formation energy -1943 kJ/mol